Crystal structures (computed, ±0.03 eV per atom)

### Na4C4Sb2SO16
Space group P1 (No. 1), 54 atoms in the conventional cell
Cell: a = 9.603 Å, b = 9.728 Å, c = 9.898 Å, α = 90.39 °, β = 116.64 °, γ = 118.61 °
Na ×1 at 0.6578 0.0684 0.9205; neighbours 7 O at 2.35–2.85 Å
Na ×1 at 0.1270 0.0994 0.1673; neighbours 6 O at 2.26–2.57 Å
Na ×1 at 0.9167 0.0394 0.4639; neighbours 6 O at 2.30–2.91 Å
Na ×1 at 0.2997 0.4516 0.8038; neighbours 6 O at 2.26–2.91 Å
Na ×1 at 0.8749 0.7789 0.9320; neighbours 6 O at 2.19–2.62 Å
Na ×1 at 0.5199 0.5139 0.1679; neighbours 6 O at 2.31–2.61 Å
Na ×1 at 0.2343 0.9244 0.6230; neighbours 7 O at 2.32–2.92 Å
Na ×1 at 0.3202 0.8457 0.0067; neighbours 7 O at 2.26–2.79 Å
Sb ×1 at 0.5150 0.5017 0.5592; neighbours 4 O at 2.04–2.41 Å
Sb ×1 at 0.0085 0.4879 0.0271; neighbours 6 O at 2.03–2.46 Å
Sb ×1 at 0.9823 0.4887 0.4423; neighbours 3 O at 1.98–2.08 Å
Sb ×1 at 0.5295 0.0375 0.4790; neighbours 3 O at 2.02–2.06 Å
C ×1 at 0.5987 0.3352 0.7840; neighbours 3 O at 1.23–1.32 Å
C ×1 at 0.0133 0.2899 0.2354; neighbours 3 O at 1.23–1.34 Å
C ×1 at 0.0432 0.7559 0.2669; neighbours 3 O at 1.24–1.37 Å
C ×1 at 0.4786 0.7290 0.6601; neighbours 3 O at 1.24–1.33 Å
C ×1 at 0.5957 0.2948 0.3198; neighbours 3 O at 1.23–1.32 Å
C ×1 at 0.9322 0.2716 0.7246; neighbours 3 O at 1.24–1.32 Å
C ×1 at 0.9430 0.6312 0.7167; neighbours 3 O at 1.25–1.32 Å
C ×1 at 0.4788 0.7702 0.3410; neighbours 3 O at 1.26–1.34 Å
S ×1 at 0.2464 0.0964 0.8778; neighbours 4 O at 1.47 Å
S ×1 at 0.6693 0.8379 0.1078; neighbours 4 O at 1.47–1.49 Å
O ×1 at 0.4766 0.2131 0.6696; neighbours 1 C at 1.23 Å, 1 Na at 2.51 Å
O ×1 at 0.9983 0.2612 0.1001; neighbours 1 C at 1.29 Å, 1 Sb at 2.30 Å, 2 Na at 2.36–2.50 Å
O ×1 at 0.7298 0.3337 0.9077; neighbours 1 C at 1.31 Å, 1 Sb at 2.03 Å, 1 Na at 2.35 Å
O ×1 at 0.0644 0.2300 0.3420; neighbours 1 C at 1.23 Å, 2 Na at 2.44–2.57 Å
O ×1 at 0.6034 0.4727 0.7861; neighbours 1 C at 1.32 Å, 1 Sb at 2.09 Å, 2 Na at 2.62–2.91 Å
O ×1 at 0.3874 0.0586 0.9035; neighbours 1 S at 1.48 Å, 3 Na at 2.26–2.48 Å
O ×1 at 0.1125 0.0380 0.7073; neighbours 1 S at 1.47 Å, 2 Na at 2.30–2.32 Å
O ×1 at 0.9715 0.4006 0.2473; neighbours 1 C at 1.34 Å, 2 Sb at 2.04–2.46 Å
O ×1 at 0.6282 0.7332 0.6820; neighbours 1 C at 1.33 Å, 1 Sb at 2.04 Å, 1 Na at 2.38 Å
O ×1 at 0.9381 0.6512 0.1333; neighbours 1 C at 1.27 Å, 1 Na at 2.36 Å, 1 Sb at 2.39 Å
O ×1 at 0.3352 0.2732 0.9383; neighbours 1 S at 1.47 Å, 2 Na at 2.26–2.48 Å
O ×1 at 0.1534 0.0082 0.9631; neighbours 1 S at 1.48 Å, 3 Na at 2.36–2.66 Å
O ×1 at 0.6564 0.2002 0.3787; neighbours 1 C at 1.32 Å, 1 Sb at 2.06 Å
O ×1 at 0.9868 0.2560 0.6372; neighbours 1 C at 1.24 Å, 2 Na at 2.32 Å
O ×1 at 0.3342 0.5816 0.6041; neighbours 1 C at 1.30 Å, 1 Sb at 2.41 Å, 1 Na at 2.42 Å
O ×1 at 0.1269 0.9061 0.2931; neighbours 1 C at 1.24 Å, 2 Na at 2.26–2.92 Å
O ×1 at 0.7092 0.4183 0.2929; neighbours 1 C at 1.31 Å, 1 Sb at 2.08 Å, 1 Na at 2.31 Å
O ×1 at 0.7621 0.1720 0.6935; neighbours 1 C at 1.32 Å, 1 Sb at 2.03 Å, 1 Na at 2.85 Å
O ×1 at 0.0726 0.7035 0.3990; neighbours 1 C at 1.37 Å, 1 Sb at 1.98 Å, 1 Na at 2.36 Å
O ×1 at 0.4805 0.8550 0.6857; neighbours 1 C at 1.24 Å, 2 Na at 2.37–2.58 Å
O ×1 at 0.4857 0.6852 0.0028; neighbours 1 S at 1.49 Å, 3 Na at 2.27–2.72 Å
O ×1 at 0.7761 0.8921 0.0278; neighbours 1 S at 1.47 Å, 3 Na at 2.19–2.57 Å
O ×1 at 0.0406 0.3908 0.8530; neighbours 1 C at 1.30 Å, 1 Sb at 2.17 Å, 1 Na at 2.54 Å
O ×1 at 0.4485 0.2739 0.2955; neighbours 1 C at 1.23 Å, 2 Na at 2.34–2.61 Å
O ×1 at 0.0696 0.6833 0.6868; neighbours 1 C at 1.25 Å, 2 Na at 2.40–2.79 Å
O ×1 at 0.6389 0.9670 0.1381; neighbours 1 S at 1.47 Å, 3 Na at 2.32–2.91 Å
O ×1 at 0.7652 0.8059 0.2552; neighbours 1 S at 1.47 Å, 2 Na at 2.37–2.47 Å
O ×1 at 0.4643 0.6347 0.3346; neighbours 1 C at 1.26 Å, 1 Na at 2.40 Å
O ×1 at 0.7705 0.5596 0.5982; neighbours 1 C at 1.32 Å, 1 Sb at 2.08 Å
O ×1 at 0.3552 0.7955 0.2485; neighbours 1 C at 1.27 Å, 1 Na at 2.35 Å
O ×1 at 0.9761 0.6436 0.8590; neighbours 1 C at 1.29 Å, 2 Na at 2.25–2.52 Å, 1 Sb at 2.28 Å
O ×1 at 0.6305 0.9024 0.4592; neighbours 1 C at 1.34 Å, 1 Sb at 2.02 Å, 1 Na at 2.39 Å
Volume 348.0 Å³ per formula unit, formation energy -45.66 eV per formula unit

### Na4C4Sb2SO16
Space group P1 (No. 1), 108 atoms in the conventional cell
Cell: a = 9.621 Å, b = 9.908 Å, c = 16.750 Å, α = 103.03 °, β = 91.27 °, γ = 116.13 °
Na: neighbours 4 to 8 O at 2.19–3.03 Å
Sb: neighbours 3 to 5 O at 2.01–2.37 Å
C: neighbours 3 O at 1.21–1.35 Å
S: neighbours 4 O at 1.46–1.49 Å
O: neighbours 0 to 1 C at 1.21–1.35 Å, 0 to 4 Na at 2.19–3.03 Å, 0 to 1 S at 1.46–1.49 Å, 0 to 2 Sb at 2.01–2.37 Å
Volume 345.8 Å³ per formula unit, formation energy -45.66 eV per formula unit

### NaCSbSO7
Space group P2_1 (No. 4), 22 atoms in the conventional cell
Cell: a = 5.514 Å, b = 6.648 Å, c = 9.601 Å, β = 95.03 °
Na ×2 at 0.2565 0.4793 0.3100; neighbours 5 O at 2.22–2.51 Å
Sb ×2 at 0.7044 0.7431 0.1295; neighbours 5 O at 2.02–2.31 Å, 1 C at 2.52 Å
C ×2 at 0.7498 0.7409 0.3929; neighbours 3 O at 1.21–1.35 Å, 1 Sb at 2.52 Å
S ×2 at 0.7577 0.2611 0.1045; neighbours 4 O at 1.44–1.50 Å
O ×2 at 0.2383 0.2567 0.4815; neighbours 1 C at 1.21 Å, 1 Na at 2.22 Å
O ×2 at 0.5405 0.7512 0.3091; neighbours 1 C at 1.35 Å, 1 Sb at 2.02 Å, 1 Na at 2.39 Å
O ×2 at 0.9343 0.7125 0.3154; neighbours 1 C at 1.33 Å, 1 Sb at 2.11 Å, 1 Na at 2.36 Å
O ×2 at 0.6900 0.0723 0.1718; neighbours 1 S at 1.48 Å, 1 Sb at 2.23 Å
O ×2 at 0.5929 0.4189 0.1557; neighbours 1 S at 1.50 Å, 1 Sb at 2.26 Å, 1 Na at 2.51 Å
O ×2 at 0.2965 0.7454 0.0502; neighbours 1 S at 1.49 Å, 1 Sb at 2.31 Å
O ×2 at 0.0087 0.3165 0.1372; neighbours 1 S at 1.44 Å, 1 Na at 2.32 Å
Volume 175.3 Å³ per formula unit, formation energy -17.67 eV per formula unit

### Na4Sn2C4SO16
Space group P1 (No. 1), 108 atoms in the conventional cell
Cell: a = 9.431 Å, b = 9.439 Å, c = 17.564 Å, α = 95.09 °, β = 101.88 °, γ = 114.39 °
Na: neighbours 5 to 8 O at 2.19–3.02 Å
Sn: neighbours 5 to 7 O at 1.97–2.92 Å
C: neighbours 3 O at 1.22–1.34 Å
S: neighbours 4 O at 1.46–1.49 Å
O: neighbours 0 to 1 C at 1.22–1.34 Å, 0 to 2 Sn at 1.97–2.92 Å, 0 to 3 Na at 2.19–3.02 Å, 0 to 1 S at 1.46–1.49 Å
Volume 341.7 Å³ per formula unit, formation energy -47.21 eV per formula unit

### Na4Sn2C4SO16
Space group P1 (No. 1), 54 atoms in the conventional cell
Cell: a = 9.629 Å, b = 9.836 Å, c = 9.842 Å, α = 90.93 °, β = 119.02 °, γ = 118.95 °
Na ×1 at 0.4034 0.5257 0.6419; neighbours 6 O at 2.29–2.95 Å
Na ×1 at 0.1204 0.8077 0.7113; neighbours 6 O at 2.24–2.74 Å
Na ×1 at 0.8806 0.2892 0.1932; neighbours 6 O at 2.24–2.73 Å
Na ×1 at 0.5951 0.3605 0.4765; neighbours 6 O at 2.29–2.92 Å
Na ×1 at 0.9068 0.4558 0.8447; neighbours 9 O at 2.34–2.99 Å
Na ×1 at 0.6182 0.4309 0.0925; neighbours 6 O at 2.26–2.88 Å
Na ×1 at 0.3812 0.9070 0.5690; neighbours 6 O at 2.26–2.88 Å
Na ×1 at 0.0941 0.1547 0.5445; neighbours 9 O at 2.34–3.00 Å
Sn ×1 at 0.2414 0.8928 0.1220; neighbours 6 O at 2.02–2.10 Å
Sn ×1 at 0.7591 0.8780 0.1072; neighbours 6 O at 2.01–2.10 Å
Sn ×1 at 0.7582 0.8687 0.6083; neighbours 5 O at 2.19–2.88 Å
Sn ×1 at 0.2414 0.3911 0.1310; neighbours 5 O at 2.19–2.86 Å
C ×1 at 0.8051 0.6885 0.9015; neighbours 3 O at 1.24–1.32 Å
C ×1 at 0.1952 0.0982 0.3117; neighbours 3 O at 1.24–1.32 Å
C ×1 at 0.8263 0.1043 0.9016; neighbours 3 O at 1.24–1.33 Å
C ×1 at 0.1733 0.0983 0.8953; neighbours 3 O at 1.24–1.33 Å
C ×1 at 0.2522 0.6464 0.2985; neighbours 3 O at 1.24–1.33 Å
C ×1 at 0.7471 0.7010 0.3530; neighbours 3 O at 1.24–1.33 Å
C ×1 at 0.3347 0.6895 0.9762; neighbours 3 O at 1.25–1.31 Å
C ×1 at 0.6656 0.0237 0.3103; neighbours 3 O at 1.25–1.31 Å
S ×1 at 0.0004 0.4894 0.5111; neighbours 4 O at 1.48 Å
S ×1 at 0.5000 0.2261 0.7742; neighbours 4 O at 1.47 Å
O ×1 at 0.7518 0.6105 0.7671; neighbours 1 C at 1.24 Å, 3 Na at 2.50–2.92 Å
O ×1 at 0.6953 0.7273 0.9101; neighbours 1 C at 1.32 Å, 1 Sn at 2.05 Å, 1 Na at 2.46 Å
O ×1 at 0.3050 0.0899 0.2727; neighbours 1 C at 1.32 Å, 1 Sn at 2.05 Å, 1 Na at 2.47 Å
O ×1 at 0.4762 0.8011 0.9722; neighbours 1 C at 1.29 Å, 1 Sn at 2.05 Å
O ×1 at 0.2483 0.2324 0.3898; neighbours 1 C at 1.24 Å, 3 Na at 2.50–2.95 Å
O ×1 at 0.6836 0.9907 0.7714; neighbours 1 C at 1.24 Å, 1 Na at 2.26 Å, 1 Sn at 2.53 Å
O ×1 at 0.8664 0.0853 0.0470; neighbours 1 C at 1.33 Å, 1 Sn at 2.04 Å, 1 Na at 2.36 Å
O ×1 at 0.5241 0.0280 0.1986; neighbours 1 C at 1.29 Å, 1 Sn at 2.05 Å
O ×1 at 0.9483 0.2449 0.9089; neighbours 1 C at 1.28 Å, 1 Sn at 2.19 Å, 1 Na at 2.34 Å
O ×1 at 0.1337 0.9530 0.9146; neighbours 1 C at 1.33 Å, 1 Sn at 2.04 Å, 1 Na at 2.35 Å
O ×1 at 0.0765 0.3872 0.5279; neighbours 1 S at 1.48 Å, 3 Na at 2.32–2.73 Å
O ×1 at 0.3410 0.0525 0.7182; neighbours 1 S at 1.48 Å, 3 Na at 2.28–2.83 Å
O ×1 at 0.1184 0.5292 0.1596; neighbours 1 C at 1.29 Å, 1 Sn at 2.28 Å, 2 Na at 2.54–2.58 Å
O ×1 at 0.3504 0.6270 0.4265; neighbours 1 C at 1.24 Å, 2 Na at 2.29–2.88 Å, 1 Sn at 2.88 Å
O ×1 at 0.9207 0.4712 0.6104; neighbours 1 S at 1.48 Å, 3 Na at 2.32–2.74 Å
O ×1 at 0.8479 0.4376 0.3360; neighbours 1 S at 1.48 Å, 2 Na at 2.24–2.31 Å
O ×1 at 0.6571 0.2794 0.9479; neighbours 1 S at 1.48 Å, 3 Na at 2.28–2.87 Å
O ×1 at 0.5752 0.2413 0.6717; neighbours 1 S at 1.47 Å, 3 Na at 2.31–2.73 Å
O ×1 at 0.0510 0.0906 0.7545; neighbours 1 C at 1.28 Å, 1 Sn at 2.19 Å, 1 Na at 2.34 Å
O ×1 at 0.3158 0.2286 0.0089; neighbours 1 C at 1.24 Å, 1 Na at 2.26 Å, 1 Sn at 2.53 Å
O ×1 at 0.1570 0.6641 0.5681; neighbours 1 S at 1.48 Å, 2 Na at 2.24–2.32 Å
O ×1 at 0.4263 0.3298 0.7599; neighbours 1 S at 1.47 Å, 3 Na at 2.31–2.71 Å
O ×1 at 0.2933 0.7971 0.3063; neighbours 1 C at 1.33 Å, 1 Sn at 2.02 Å, 1 Na at 2.34 Å
O ×1 at 0.6475 0.5730 0.3714; neighbours 1 C at 1.24 Å, 2 Na at 2.29–2.88 Å, 1 Sn at 2.86 Å
O ×1 at 0.9622 0.7303 0.0391; neighbours 1 C at 1.30 Å, 1 Sn at 2.03 Å, 1 Na at 2.95 Å
O ×1 at 0.7072 0.6936 0.2028; neighbours 1 C at 1.33 Å, 1 Sn at 2.01 Å, 1 Na at 2.34 Å
O ×1 at 0.8813 0.8394 0.4708; neighbours 1 C at 1.29 Å, 1 Sn at 2.28 Å, 2 Na at 2.54–2.58 Å
O ×1 at 0.3074 0.5524 0.9841; neighbours 1 C at 1.25 Å, 1 Sn at 2.24 Å, 1 Na at 2.99 Å
O ×1 at 0.0383 0.9605 0.2698; neighbours 1 C at 1.30 Å, 1 Sn at 2.03 Å, 1 Na at 2.95 Å
O ×1 at 0.2120 0.7213 0.9623; neighbours 1 C at 1.31 Å, 1 Sn at 2.10 Å, 2 Na at 2.44–2.51 Å
O ×1 at 0.7883 0.0375 0.2787; neighbours 1 C at 1.31 Å, 1 Sn at 2.10 Å, 2 Na at 2.45–2.51 Å
O ×1 at 0.6926 0.0157 0.4472; neighbours 1 C at 1.25 Å, 1 Sn at 2.23 Å, 1 Na at 3.00 Å
Volume 336.9 Å³ per formula unit, formation energy -47.24 eV per formula unit

### Na4V2C4SO16
Space group F222 (No. 22), 216 atoms in the conventional cell
Cell: a = 13.573 Å, b = 13.835 Å, c = 13.838 Å
Na ×8 at 0.9542 0.2500 0.7500; neighbours 6 O at 2.24–2.50 Å
Na ×8 at 0.2128 0.5000 0.0000; neighbours 6 O at 2.35–2.52 Å
Na ×8 at 0.0000 0.2138 0.5000; neighbours 6 O at 2.40–2.43 Å
Na ×8 at 0.5000 0.5000 0.7117; neighbours 6 O at 2.40–2.43 Å
V ×16 at 0.6263 0.6238 0.8752; neighbours 6 O at 1.97–2.05 Å
C ×16 at 0.6572 0.8364 0.8386; neighbours 3 O at 1.27 Å
C ×16 at 0.4103 0.5860 0.9118; neighbours 3 O at 1.27–1.29 Å
S ×4 at 0.5000 0.5000 0.5000; neighbours 4 O at 1.48 Å
S ×4 at 0.7500 0.2500 0.7500; neighbours 4 O at 1.48 Å
O ×16 at 0.9376 0.0619 0.5617; neighbours 1 S at 1.48 Å, 3 Na at 2.37–2.42 Å
O ×16 at 0.5976 0.8541 0.7686; neighbours 1 C at 1.29 Å, 1 V at 2.05 Å, 2 Na at 2.43 Å
O ×16 at 0.6393 0.7649 0.8950; neighbours 1 C at 1.28 Å, 1 V at 1.98 Å, 1 Na at 2.40 Å
O ×16 at 0.7304 0.6084 0.6452; neighbours 1 C at 1.27 Å, 1 V at 1.98 Å, 1 Na at 2.52 Å
O ×16 at 0.3532 0.5976 0.9832; neighbours 1 C at 1.27 Å, 1 V at 2.01 Å, 1 Na at 2.35 Å
O ×16 at 0.3982 0.5148 0.8534; neighbours 1 C at 1.28 Å, 1 V at 1.97 Å, 1 Na at 2.41 Å
O ×16 at 0.9812 0.3539 0.6043; neighbours 1 C at 1.29 Å, 1 V at 2.01 Å, 2 Na at 2.43–2.50 Å
O ×16 at 0.6855 0.1887 0.8111; neighbours 1 S at 1.48 Å, 1 Na at 2.24 Å
Volume 324.8 Å³ per formula unit, formation energy -51.52 eV per formula unit

### Na6V2C4SO16
Space group Fd-3 (No. 203), 232 atoms in the conventional cell, origin choice 2
Cell: a = 13.851 Å
Na ×48 at 0.8750 0.8750 0.6599; neighbours 6 O at 2.35–2.44 Å
V ×16 at 0.5000 0.2500 0.2500; neighbours 6 O at 2.14 Å
C ×32 at 0.7196 0.7196 0.7196; neighbours 3 O at 1.28 Å
S ×8 at 0.1250 0.6250 0.6250; neighbours 4 O at 1.48 Å
O ×32 at 0.1866 0.5634 0.6866; neighbours 1 S at 1.48 Å, 3 Na at 2.44 Å
O ×96 at 0.9806 0.4002 0.7200; neighbours 1 C at 1.28 Å, 1 V at 2.14 Å, 2 Na at 2.35–2.40 Å
Volume 332.2 Å³ per formula unit, formation energy -57.18 eV per formula unit
Same arrangement of atoms: Li6Ni2C4SO16, Na6Fe2C4SO16, Li6Fe2B4SO16, Na6Sn2B4SO16

### Na2VCSO7
Space group P2_1/m (No. 11), 24 atoms in the conventional cell
Cell: a = 5.192 Å, b = 6.635 Å, c = 8.953 Å, β = 91.01 °
Na ×4 at 0.7281 0.9981 0.2899; neighbours 6 O at 2.22–2.81 Å
V ×2 at 0.2802 0.7500 0.1428; neighbours 6 O at 2.09–2.18 Å
C ×2 at 0.2126 0.7500 0.4180; neighbours 3 O at 1.25–1.30 Å
S ×2 at 0.2192 0.2500 0.0823; neighbours 4 O at 1.47–1.48 Å
O ×2 at 0.8220 0.2500 0.4443; neighbours 1 C at 1.25 Å, 2 Na at 2.22 Å
O ×2 at 0.4397 0.7500 0.3589; neighbours 1 C at 1.30 Å, 1 V at 2.09 Å, 2 Na at 2.32 Å
O ×2 at 0.0232 0.7500 0.3203; neighbours 1 C at 1.30 Å, 1 V at 2.09 Å, 2 Na at 2.26 Å
O ×2 at 0.6728 0.7500 0.0693; neighbours 1 S at 1.48 Å, 1 V at 2.15 Å, 2 Na at 2.58 Å
O ×2 at 0.9337 0.2500 0.0693; neighbours 1 S at 1.48 Å, 1 V at 2.18 Å, 2 Na at 2.81 Å
O ×4 at 0.3080 0.0709 0.1644; neighbours 1 S at 1.47 Å, 1 V at 2.14 Å, 1 Na at 2.48 Å
Volume 154.2 Å³ per formula unit, formation energy -23.17 eV per formula unit